Relaxed crystal structure (computed, ±0.7 kcal/mol per atom)

### MoP5O15
Space group P2_1/m (No. 11), 42 atoms in the conventional cell
Cell: a = 5.189 Å, b = 13.631 Å, c = 8.731 Å, β = 104.21 °
Mo ×2; neighbours 6 O at 1.95–2.05 Å
P ×2; neighbours 4 O at 1.49–1.57 Å
P ×4; neighbours 4 O at 1.49–1.57 Å
P ×4; neighbours 4 O at 1.44–1.64 Å
O ×2; neighbours 1 P at 1.49 Å
O ×4; neighbours 2 P at 1.56–1.64 Å
O ×4; neighbours 1 P at 1.53 Å, 1 Mo at 1.95 Å
O ×4; neighbours 1 P at 1.51 Å, 1 Mo at 2.02 Å
O ×4; neighbours 1 P at 1.44 Å
O ×2; neighbours 2 P at 1.57 Å
O ×4; neighbours 2 P at 1.57 Å
O ×4; neighbours 1 P at 1.49 Å, 1 Mo at 2.05 Å
O ×2; neighbours 1 P at 1.50 Å
Volume 299.3 Å³ per formula unit, formation energy −1020 kcal/mol